Crystal structure (computed, ±1.2 kcal/mol per atom)

NaH2SO4
Space group P2_12_12_1 (No. 19), 64 atoms in the conventional cell
Cell: a = 6.363 Å, b = 9.962 Å, c = 12.187 Å
Na ×4; neighbours 6 O at 2.27–2.61 Å
Na ×4; neighbours 6 O at 2.32–2.83 Å
H ×4; neighbours 1 O at 0.97 Å
H ×4; neighbours 1 O at 0.97 Å
H ×4; neighbours 1 O at 0.97 Å
H ×4; neighbours 1 O at 0.98 Å
S ×4; neighbours 4 O at 1.46–1.50 Å
S ×4; neighbours 2 O at 1.44 Å
O ×4; neighbours 1 S at 1.46 Å, 2 Na at 2.27–2.37 Å
O ×4; neighbours 1 S at 1.47 Å, 2 Na at 2.31–2.44 Å
O ×4; neighbours 1 S at 1.50 Å
O ×4; neighbours 1 S at 1.48 Å, 1 Na at 2.41 Å
O ×4; neighbours 1 S at 1.44 Å, 1 Na at 2.61 Å
O ×4; neighbours 1 S at 1.45 Å, 2 Na at 2.47–2.83 Å
O ×4; neighbours 2 H at 0.97 Å, 2 Na at 2.35–2.45 Å
O ×4; neighbours 2 H at 0.97 Å, 2 Na at 2.32–2.41 Å
Volume 96.6 Å³ per formula unit, formation energy -281 kcal/mol